## Solid-state reactions, energies at 0 K (calculated)

Na2Se + 2 RbF → 2 NaF + Rb2Se   -8 ± 5 kcal/mol
3 KCl + AlF3 → 3 KF + AlCl3   98 ± 1.7 kcal/mol